Relaxed crystal structure (computed, ±5 kJ/mol per atom)

HfNiPb
Space group F-43m (No. 216), 12 atoms in the conventional cell
Cell: a = 6.339 Å
Hf ×4; neighbours 4 Pb at 2.75 Å, 6 Ni at 3.17 Å
Ni ×4; neighbours 4 Pb at 2.75 Å, 6 Hf at 3.17 Å
Pb ×4; neighbours 4 Ni at 2.75 Å, 4 Hf at 2.75 Å
Volume 63.7 Å³ per formula unit, formation energy 91 kJ/mol

* * *

Relaxed crystal structures

### NiHf2S4
Space group C2/m (No. 12), 14 atoms in the conventional cell
Cell: a = 13.005 Å, b = 3.535 Å, c = 6.133 Å, β = 117.70 °
Hf ×4 at 0.2427 0.5000 0.2454; neighbours 6 S at 2.52–2.58 Å
Ni ×2 at 0.5000 0.5000 0.5000; neighbours 6 S at 2.39–2.46 Å
S ×4 at 0.1163 0.0000 0.2922; neighbours 1 Ni at 2.39 Å, 3 Hf at 2.52–2.56 Å
S ×4 at 0.1199 0.5000 0.7828; neighbours 2 Ni at 2.46 Å, 3 Hf at 2.53–2.58 Å
Volume 124.8 Å³ per formula unit, formation energy -989 kJ/mol

### HfNiSb
Space group F-43m (No. 216), 12 atoms in the conventional cell
Cell: a = 6.274 Å
Hf ×4 at 0.7500 0.7500 0.7500; neighbours 4 Sb at 2.72 Å, 6 Ni at 3.14 Å
Ni ×4 at 0.2500 0.7500 0.7500; neighbours 4 Sb at 2.72 Å, 6 Hf at 3.14 Å
Sb ×4 at 0.0000 0.0000 0.0000; neighbours 4 Hf at 2.72 Å, 4 Ni at 2.72 Å
Volume 61.8 Å³ per formula unit, formation energy 12 kJ/mol

### HfNi2Sb
Space group P6_3/mmc (No. 194), 8 atoms in the conventional cell
Cell: a = 4.178 Å, c = 8.179 Å
Hf ×2 at 0.6667 0.3333 0.7500; neighbours 8 Ni at 2.73–2.82 Å, 6 Sb at 3.16 Å, 6 Hf at 4.18 Å
Ni ×4 at 0.6667 0.3333 0.4050; neighbours 3 Sb at 2.53 Å, 4 Ni at 2.54–2.87 Å, 4 Hf at 2.73–2.82 Å
Sb ×2 at 0.0000 0.0000 0.0000; neighbours 6 Ni at 2.53 Å, 6 Hf at 3.16 Å
Volume 61.8 Å³ per formula unit, formation energy -243 kJ/mol

### Hf6NiSb2
Space group P-62m (No. 189), 9 atoms in the conventional cell
Cell: a = 7.636 Å, c = 3.600 Å
Hf ×3 at 0.7580 0.0000 0.0000; neighbours 2 Ni at 2.58 Å, 2 Sb at 2.96 Å, 10 Hf at 3.20–3.60 Å
Hf ×3 at 0.0000 0.3999 0.5000; neighbours 4 Sb at 2.95 Å, 1 Ni at 3.05 Å, 12 Hf at 3.22–4.04 Å
Ni ×1 at 0.0000 0.0000 0.5000; neighbours 9 Hf at 2.58–3.05 Å
Sb ×2 at 0.3333 0.6667 0.0000; neighbours 9 Hf at 2.95 Å
Volume 181.8 Å³ per formula unit, formation energy -530 kJ/mol

### Hf5NiSb3
Space group P6_3/mcm (No. 193), 18 atoms in the conventional cell
Cell: a = 8.463 Å, c = 5.688 Å
Hf ×4 at 0.3333 0.6667 0.0000; neighbours 8 Hf at 2.84–3.49 Å, 6 Sb at 2.98 Å
Hf ×6 at 0.7415 0.0000 0.7500; neighbours 2 Ni at 2.61 Å, 5 Sb at 2.90–3.05 Å, 10 Hf at 3.49–3.79 Å
Ni ×2 at 0.0000 0.0000 0.5000; neighbours 6 Hf at 2.61 Å, 2 Ni at 2.84 Å
Sb ×6 at 0.3880 0.0000 0.7500; neighbours 9 Hf at 2.90–3.05 Å
Volume 176.4 Å³ per formula unit, formation energy -589 kJ/mol

### HfNiSb
Space group Pnma (No. 62), 12 atoms in the conventional cell
Cell: a = 6.630 Å, b = 4.119 Å, c = 7.553 Å
Hf ×4 at 0.0009 0.2500 0.8070; neighbours 6 Sb at 2.90–3.32 Å, 6 Ni at 2.91–3.22 Å, 6 Hf at 3.43–4.12 Å
Ni ×4 at 0.1829 0.2500 0.4116; neighbours 4 Sb at 2.48–2.59 Å, 6 Hf at 2.91–3.22 Å
Sb ×4 at 0.2924 0.2500 0.0932; neighbours 4 Ni at 2.48–2.59 Å, 6 Hf at 2.90–3.32 Å
Volume 51.6 Å³ per formula unit, formation energy -191 kJ/mol